# Relaxed crystal structures (calculated, ±0.7 kcal/mol per atom)

### Fe5O3F7
Space group P1 (No. 1), 30 atoms in the conventional cell
Cell: a = 4.672 Å, b = 4.678 Å, c = 15.378 Å, α = 89.72 °, β = 89.76 °, γ = 89.43 °
Fe ×1 at 0.0046 0.9952 0.9993; neighbours 2 O at 1.90–1.93 Å, 4 F at 1.98–2.11 Å
Fe ×1 at 0.0039 0.9952 0.8011; neighbours 2 O at 1.90–1.94 Å, 4 F at 2.01–2.09 Å
Fe ×1 at 0.0428 0.0261 0.6059; neighbours 2 O at 1.86–1.90 Å, 4 F at 2.03–2.09 Å
Fe ×1 at 0.9732 0.9586 0.3946; neighbours 2 O at 1.85–1.91 Å, 4 F at 2.03–2.09 Å
Fe ×1 at 0.0243 0.9762 0.1987; neighbours 2 O at 1.85–1.89 Å, 4 F at 2.00–2.15 Å
Fe ×1 at 0.5416 0.4621 0.8981; neighbours 1 O at 1.92 Å, 5 F at 2.07–2.09 Å
Fe ×1 at 0.5050 0.4952 0.5003; neighbours 2 O at 1.97 Å, 4 F at 2.06–2.18 Å
Fe ×1 at 0.4643 0.5259 0.6920; neighbours 2 O at 1.87 Å, 4 F at 2.02–2.11 Å
Fe ×1 at 0.4803 0.5299 0.3085; neighbours 2 O at 1.87–1.88 Å, 4 F at 2.01–2.09 Å
Fe ×1 at 0.4751 0.5206 0.1012; neighbours 1 O at 1.94 Å, 5 F at 2.07–2.10 Å
O ×1 at 0.1954 0.8218 0.7022; neighbours 3 Fe at 1.87–1.94 Å
O ×1 at 0.1823 0.8023 0.2989; neighbours 3 Fe at 1.88–1.91 Å
O ×1 at 0.1826 0.8170 0.0991; neighbours 3 Fe at 1.85–1.94 Å
O ×1 at 0.6854 0.6888 0.3999; neighbours 3 Fe at 1.85–1.98 Å
O ×1 at 0.3081 0.3182 0.6002; neighbours 3 Fe at 1.86–1.97 Å
O ×1 at 0.8319 0.1675 0.9001; neighbours 3 Fe at 1.90–1.92 Å
F ×1 at 0.2225 0.7798 0.9002; neighbours 3 Fe at 2.09 Å
F ×1 at 0.1891 0.8129 0.5001; neighbours 3 Fe at 2.03–2.08 Å
F ×1 at 0.7113 0.6933 0.0001; neighbours 3 Fe at 1.98–2.07 Å
F ×1 at 0.7007 0.6938 0.7923; neighbours 3 Fe at 2.01–2.09 Å
F ×1 at 0.7141 0.7259 0.6039; neighbours 3 Fe at 2.02–2.17 Å
F ×1 at 0.6898 0.7048 0.2059; neighbours 3 Fe at 2.03–2.09 Å
F ×1 at 0.3048 0.2900 0.9999; neighbours 3 Fe at 1.98–2.08 Å
F ×1 at 0.3065 0.3048 0.7940; neighbours 3 Fe at 2.02–2.09 Å
F ×1 at 0.2761 0.2840 0.3960; neighbours 3 Fe at 2.01–2.18 Å
F ×1 at 0.2924 0.3064 0.2075; neighbours 3 Fe at 2.00–2.10 Å
F ×1 at 0.8181 0.1810 0.4998; neighbours 3 Fe at 2.05–2.07 Å
F ×1 at 0.7980 0.2192 0.7007; neighbours 3 Fe at 2.06–2.11 Å
F ×1 at 0.7931 0.2051 0.1027; neighbours 3 Fe at 2.08–2.11 Å
F ×1 at 0.7827 0.1984 0.2969; neighbours 3 Fe at 2.07–2.15 Å
Volume 168.0 Å³ per formula unit, formation energy -765 kcal/mol

### Fe4O5F3
Space group C2 (No. 5), 48 atoms in the conventional cell
Cell: a = 18.368 Å, b = 5.930 Å, c = 4.611 Å, β = 91.49 °
Fe ×4 at 0.2494 0.2508 0.5011; neighbours 4 O at 1.91 Å, 2 F at 2.02 Å
Fe ×2 at 0.0000 0.7418 0.5000; neighbours 4 O at 1.83–1.88 Å, 2 F at 2.09 Å
Fe ×2 at 0.0000 0.2525 0.5000; neighbours 4 O at 1.97 Å, 2 F at 2.06 Å
Fe ×4 at 0.3641 0.0022 0.0218; neighbours 4 O at 1.89–2.06 Å, 2 F at 2.05–2.10 Å
Fe ×4 at 0.3728 0.4971 0.0640; neighbours 3 O at 1.87 Å, 3 F at 2.03–2.11 Å
O ×4 at 0.1752 0.2502 0.7877; neighbours 3 Fe at 1.88–1.92 Å
O ×4 at 0.1787 0.7503 0.7916; neighbours 3 Fe at 1.87–1.91 Å
O ×4 at 0.2974 0.0010 0.6910; neighbours 3 Fe at 1.92 Å
O ×4 at 0.0463 0.9874 0.6829; neighbours 3 Fe at 1.87–1.97 Å
O ×4 at 0.0482 0.5122 0.6888; neighbours 3 Fe at 1.83–2.06 Å
F ×4 at 0.4205 0.2519 0.8167; neighbours 3 Fe at 2.05–2.09 Å
F ×4 at 0.4240 0.7489 0.8194; neighbours 3 Fe at 2.06–2.11 Å
F ×4 at 0.3049 0.5007 0.7102; neighbours 3 Fe at 2.02 Å
Volume 125.5 Å³ per formula unit, formation energy -515 kcal/mol


### Fe4O5F3
Space group Cm (No. 8), 24 atoms in the conventional cell
Cell: a = 9.396 Å, b = 5.868 Å, c = 4.646 Å, β = 95.51 °
Fe ×2 at 0.0172 0.0000 0.4639; neighbours 5 O at 1.90–1.99 Å, 1 F at 2.44 Å
Fe ×2 at 0.4973 0.0000 0.5057; neighbours 4 O at 1.84 Å, 2 F at 2.09–2.14 Å
Fe ×4 at 0.2445 0.2431 0.0117; neighbours 3 O at 1.89–1.93 Å, 3 F at 1.98–2.02 Å
O ×2 at 0.1536 0.0000 0.1870; neighbours 3 Fe at 1.89 Å
O ×4 at 0.4061 0.7627 0.3011; neighbours 3 Fe at 1.85–1.97 Å
O ×4 at 0.5946 0.2353 0.6971; neighbours 3 Fe at 1.84–1.99 Å
F ×2 at 0.6589 0.0000 0.2099; neighbours 3 Fe at 1.98–2.14 Å
F ×2 at 0.3383 0.0000 0.7901; neighbours 3 Fe at 2.01–2.09 Å
F ×2 at 0.8443 0.0000 0.8234; neighbours 3 Fe at 2.02–2.44 Å
Volume 127.5 Å³ per formula unit, formation energy -513 kcal/mol

### Fe3OF5
Space group P1 (No. 1), 18 atoms in the conventional cell
Cell: a = 5.645 Å, b = 5.650 Å, c = 7.457 Å, α = 72.85 °, β = 72.35 °, γ = 70.48 °
Fe ×1 at 0.0002 0.9965 0.0061; neighbours 2 O at 1.86–1.93 Å, 4 F at 2.00–2.08 Å
Fe ×1 at 0.6991 0.6257 0.8383; neighbours 1 O at 1.82 Å, 5 F at 1.96–2.09 Å
Fe ×1 at 0.0011 0.9979 0.5006; neighbours 6 F at 1.97–2.13 Å
Fe ×1 at 0.6833 0.6711 0.3258; neighbours 1 O at 1.93 Å, 5 F at 2.06–2.19 Å
Fe ×1 at 0.3217 0.3263 0.6712; neighbours 5 F at 2.00–2.16 Å, 1 O at 2.02 Å
Fe ×1 at 0.3047 0.3684 0.1635; neighbours 1 O at 1.90 Å, 5 F at 2.03–2.16 Å
O ×1 at 0.9669 0.3370 0.8449; neighbours 3 Fe at 1.82–2.02 Å
O ×1 at 0.0213 0.6688 0.1608; neighbours 3 Fe at 1.86–1.93 Å
F ×1 at 0.3704 0.9396 0.8429; neighbours 3 Fe at 2.05–2.16 Å
F ×1 at 0.6971 0.2985 0.5008; neighbours 3 Fe at 1.97–2.12 Å
F ×1 at 0.2375 0.2291 0.4653; neighbours 3 Fe at 2.00–2.11 Å
F ×1 at 0.5687 0.5823 0.1179; neighbours 3 Fe at 1.96–2.11 Å
F ×1 at 0.8919 0.8852 0.8066; neighbours 3 Fe at 2.02–2.13 Å
F ×1 at 0.0964 0.1066 0.2000; neighbours 3 Fe at 2.00–2.09 Å
F ×1 at 0.7597 0.7581 0.5558; neighbours 3 Fe at 1.98–2.11 Å
F ×1 at 0.4428 0.4425 0.8535; neighbours 3 Fe at 2.00–2.16 Å
F ×1 at 0.3125 0.6998 0.4902; neighbours 3 Fe at 1.99–2.14 Å
F ×1 at 0.6246 0.0666 0.1558; neighbours 3 Fe at 2.03–2.19 Å
Volume 104.3 Å³ per formula unit, formation energy -479 kcal/mol

### Fe4O5F3
Space group Cmcm (No. 63), 48 atoms in the conventional cell
Cell: a = 6.276 Å, b = 6.857 Å, c = 11.767 Å
Fe ×8 at 0.5000 0.5114 0.6285; neighbours 3 O at 1.88–1.93 Å, 3 F at 1.98–2.04 Å
Fe ×4 at 0.5000 0.9689 0.7500; neighbours 5 O at 1.92–1.98 Å, 1 F at 2.29 Å
Fe ×4 at 0.5000 0.0000 0.5000; neighbours 4 O at 1.85 Å, 2 F at 2.11 Å
O ×4 at 0.5000 0.3111 0.2500; neighbours 3 Fe at 1.88–1.92 Å
O ×16 at 0.3062 0.9963 0.6179; neighbours 3 Fe at 1.85–1.98 Å
F ×4 at 0.5000 0.3026 0.7500; neighbours 3 Fe at 2.02–2.29 Å
F ×8 at 0.5000 0.3077 0.9975; neighbours 3 Fe at 1.98–2.11 Å
Volume 126.6 Å³ per formula unit, formation energy -515 kcal/mol